# Crystal structures (calculated, ±0.07 eV/atom)

Ho2RuPt
Space group Fm-3m (No. 225), 16 atoms in the conventional cell
Cell: a = 6.778 Å
Ho ×8; neighbours 4 Pt at 2.93 Å, 4 Ru at 2.93 Å, 18 Ho at 3.39–4.79 Å
Ru ×4; neighbours 8 Ho at 2.93 Å, 6 Pt at 3.39 Å
Pt ×4; neighbours 8 Ho at 2.93 Å, 6 Ru at 3.39 Å
Volume 77.8 Å³ per formula unit, formation energy −0.797 eV/atom
Same arrangement of atoms: Sm2RhPd

---

HoPtSb
Space group F-43m (No. 216), 12 atoms in the conventional cell
Cell: a = 6.500 Å
Ho ×4; neighbours 4 Pt at 2.81 Å, 6 Sb at 3.25 Å, 12 Ho at 4.60 Å
Sb ×4; neighbours 4 Pt at 2.81 Å, 6 Ho at 3.25 Å
Pt ×4; neighbours 4 Ho at 2.81 Å, 4 Sb at 2.81 Å
Volume 68.7 Å³ per formula unit, formation energy −1.304 eV/atom
Same arrangement of atoms: LaCoTe, DyPdBi, GdAuPb, ZrIrAs

---

Ho5Pt2Sb
Space group I4/mcm (No. 140), 32 atoms in the conventional cell
Cell: a = 7.734 Å, c = 13.095 Å
Ho ×4; neighbours 4 Pt at 3.00 Å, 2 Sb at 3.27 Å, 8 Ho at 3.44 Å
Ho ×16; neighbours 3 Pt at 2.89–2.92 Å, 2 Sb at 3.26 Å, 11 Ho at 3.44–4.13 Å
Sb ×4; neighbours 10 Ho at 3.26 Å
Pt ×8; neighbours 8 Ho at 2.89–3.00 Å, 1 Pt at 3.01 Å
Volume 195.8 Å³ per formula unit, formation energy −1.058 eV/atom
Same arrangement of atoms: Ho5Au2Bi, Ho5Pt2Bi, Er5Pd2Sb, Ho5Ni2Bi

---

Ho3Pt23Si11
Space group Fm-3m (No. 225), 296 atoms in the conventional cell
Cell: a = 16.765 Å
Ho ×24; neighbours 12 Pt at 3.11–3.50 Å, 4 Si at 3.42 Å
Si ×24; neighbours 8 Pt at 2.42–2.46 Å
Si ×32; neighbours 7 Pt at 2.40–2.48 Å, 3 Ho at 3.42 Å
Si ×32; neighbours 7 Pt at 2.42–2.54 Å
Pt ×32; neighbours 4 Si at 2.40–2.46 Å, 6 Pt at 2.77–2.84 Å
Pt ×32; neighbours 4 Si at 2.48 Å, 6 Pt at 2.71–2.76 Å, 3 Ho at 3.50 Å
Pt ×24; neighbours 4 Si at 2.54 Å, 8 Pt at 2.89–2.94 Å
Pt ×96; neighbours 3 Si at 2.40–2.42 Å, 5 Pt at 2.71–2.89 Å, 2 Ho at 3.11 Å
Volume 589.0 Å³ per formula unit, formation energy −0.828 eV/atom
Same arrangement of atoms: Er3Pt23Si11, Dy3Pt23Si11, Tm3Pt23Si11

---

HoPt2Si2
Space group Fmmm (No. 69), 20 atoms in the conventional cell
Cell: a = 5.610 Å, b = 6.078 Å, c = 9.803 Å
Ho ×4; neighbours 10 Si at 3.03–3.75 Å, 8 Pt at 3.21 Å, 4 Ho at 4.14 Å
Si ×8; neighbours 1 Si at 2.31 Å, 4 Pt at 2.44 Å, 5 Ho at 3.03–3.75 Å
Pt ×8; neighbours 4 Si at 2.44 Å, 4 Pt at 2.80–3.04 Å, 4 Ho at 3.21 Å
Volume 83.6 Å³ per formula unit, formation energy −1.023 eV/atom

---

HoPtSn
Space group P-62m (No. 189), 9 atoms in the conventional cell
Cell: a = 7.409 Å, c = 3.942 Å
Ho ×3; neighbours 5 Pt at 2.99 Å, 6 Sn at 3.17–3.28 Å, 6 Ho at 3.91–3.94 Å
Sn ×3; neighbours 4 Pt at 2.76–2.78 Å, 6 Ho at 3.17–3.28 Å, 2 Sn at 3.35 Å
Pt ×2; neighbours 3 Sn at 2.78 Å, 6 Ho at 3.00 Å
Pt ×1; neighbours 6 Sn at 2.76 Å, 3 Ho at 2.99 Å
Volume 62.5 Å³ per formula unit, formation energy −1.198 eV/atom
Same arrangement of atoms: ThRhSn, YbIrSn, TbCuIn, SmIrSn

---

Ho2PtZn
Space group Fm-3m (No. 225), 16 atoms in the conventional cell
Cell: a = 6.937 Å
Ho ×8; neighbours 4 Pt at 3.00 Å, 4 Zn at 3.00 Å, 6 Ho at 3.47 Å
Zn ×4; neighbours 8 Ho at 3.00 Å
Pt ×4; neighbours 8 Ho at 3.00 Å
Volume 83.5 Å³ per formula unit, formation energy −0.798 eV/atom
Same arrangement of atoms: Ba2PdTl, Ba2TlPb, Dy2CdTl, Tm2PdCu

---

HoPu3
Space group P6_3/mmc (No. 194), 8 atoms in the conventional cell
Cell: a = 6.824 Å, c = 5.516 Å
Ho ×2; neighbours 12 Pu at 3.41 Å
Pu ×6; neighbours 8 Pu at 3.37–3.46 Å, 4 Ho at 3.41 Å
Volume 111.2 Å³ per formula unit, formation energy 0.035 eV/atom
Same arrangement of atoms: Eu3Nb, Hf3Bi, CaNd3, Nd3Dy